## Crystal structures of HoPdGe2 (calculated, ±3 kJ/mol)

1) Cmcm, 75.0 Å³ per formula unit, relative energy 18.3 kJ/mol
   Ho: 10 Ge at 3.10–3.46 Å, 4 Pd at 3.11 Å, 6 Ho at 3.98–4.22 Å
   Ge: 1 Pd at 2.39 Å, 2 Ge at 2.45 Å, 6 Ho at 3.10–3.19 Å
   Ge: 4 Pd at 2.53 Å, 4 Ge at 2.87 Å, 4 Ho at 3.34–3.46 Å
   Pd: 5 Ge at 2.39–2.54 Å, 4 Ho at 3.11 Å

2) Immm, 74.7 Å³ per formula unit, relative energy 0.0 kJ/mol
   Ho: 9 Ge at 2.96–3.65 Å, 6 Pd at 3.16–3.28 Å, 4 Ho at 3.89–4.25 Å
   Ho: 4 Pd at 3.20 Å, 10 Ge at 3.22–3.37 Å, 6 Ho at 3.89–4.44 Å
   Ge: 1 Ge at 2.41 Å, 2 Pd at 2.47 Å, 6 Ho at 2.96–3.22 Å
   Ge: 3 Pd at 2.44–2.64 Å, 1 Ge at 2.60 Å, 4 Ho at 2.97–3.37 Å
   Ge: 1 Ge at 2.43 Å, 2 Pd at 2.46 Å, 5 Ho at 3.30–3.65 Å
   Pd: 5 Ge at 2.44–2.64 Å, 5 Ho at 3.16–3.28 Å


## Crystal structures of HoPt2Si2 (±0.8 kcal/mol)

A) Fmmm, 83.6 Å³ per formula unit, energy above the lowest 6.4 kcal/mol; a = 5.610 Å, b = 6.078 Å, c = 9.803 Å
   Ho (0.000, 0.000, 0.000): 10 Si at 3.03–3.75 Å, 8 Pt at 3.21 Å, 4 Ho at 4.14 Å
   Si (0.000, 0.000, 0.382): 1 Si at 2.31 Å, 4 Pt at 2.44 Å, 5 Ho at 3.03–3.75 Å
   Pt (0.750, 0.250, 0.250): 4 Si at 2.44 Å, 4 Pt at 2.80–3.04 Å, 4 Ho at 3.21 Å

B) P4/nmm, 83.7 Å³ per formula unit, energy above the lowest 0.0 kcal/mol; a = 4.117 Å, c = 9.875 Å; origin choice 2
   Ho (0.250, 0.250, 0.747): 8 Si at 3.13–3.19 Å, 9 Pt at 3.15–3.68 Å, 4 Ho at 4.12 Å
   Si (0.250, 0.250, 0.136): 5 Pt at 2.36–2.46 Å, 4 Ho at 3.13 Å
   Si (0.750, 0.250, 0.500): 4 Pt at 2.40 Å, 4 Ho at 3.19 Å
   Pt (0.750, 0.750, 0.626): 5 Si at 2.36–2.40 Å, 5 Ho at 3.15–3.68 Å
   Pt (0.250, 0.750, 0.000): 4 Si at 2.46 Å, 4 Pt at 2.91 Å, 4 Ho at 3.23 Å


## Crystal structures of HoSbO4 (±4 kJ/mol)

a) P-1, 73.5 Å³ per formula unit, relative energy 0.0 kJ/mol
   Ho: 8 O at 2.18–3.07 Å
   Sb: 6 O at 1.92–2.01 Å
   O: 1 to 2 Sb at 1.92–2.01 Å, 1 to 3 Ho at 2.18–3.07 Å

b) P2_1/c, 73.4 Å³ per formula unit, relative energy 0.1 kJ/mol
   Ho: 8 O at 2.20–2.86 Å
   Sb: 6 O at 1.93–2.01 Å
   O: 1 to 2 Sb at 1.93–2.01 Å, 1 to 3 Ho at 2.20–2.86 Å


## Crystal structures of HoSeF (±0.5 kcal/mol)

1) Pnma, 63.2 Å³ per formula unit, energy above the lowest 0.0 kcal/mol
   Ho: 3 F at 2.28–2.33 Å, 4 Se at 2.80–2.90 Å
   Se: 4 Ho at 2.80–2.90 Å
   F: 3 Ho at 2.28–2.33 Å
2) Pnma, 62.9 Å³ per formula unit, energy above the lowest 1.1 kcal/mol
   Ho: 2 to 6 Se at 2.81–2.91 Å, 0 to 6 F at 2.26–2.41 Å
   Se: 4 Ho at 2.81–2.91 Å
   F: 3 Ho at 2.26–2.41 Å